# Relaxed crystal structures (calculated, ±1.2 kcal/mol per atom)

### Na3ZrF8
Space group P1 (No. 1), 12 atoms in the conventional cell
Cell: a = 5.447 Å, b = 5.475 Å, c = 6.465 Å, α = 114.30 °, β = 112.71 °, γ = 91.35 °
Na ×1 at 0.5264 0.4751 0.0594; neighbours 6 F at 2.20–2.42 Å
Na ×1 at 0.2153 0.7122 0.4787; neighbours 8 F at 2.23–2.64 Å
Na ×1 at 0.7853 0.1973 0.4805; neighbours 7 F at 2.28–2.44 Å
Zr ×1 at 0.0667 0.9912 0.0383; neighbours 7 F at 2.03–2.15 Å
F ×1 at 0.9047 0.3041 0.2153; neighbours 1 Zr at 2.06 Å, 3 Na at 2.28–2.32 Å
F ×1 at 0.8901 0.8226 0.1943; neighbours 1 Zr at 2.07 Å, 3 Na at 2.31–2.39 Å
F ×1 at 0.3916 0.3217 0.2821; neighbours 1 Zr at 2.06 Å, 3 Na at 2.26–2.43 Å
F ×1 at 0.3698 0.8393 0.2180; neighbours 1 Zr at 2.04 Å, 3 Na at 2.20–2.46 Å
F ×1 at 0.5534 0.1902 0.7068; neighbours 3 Na at 2.23–2.63 Å
F ×1 at 0.6435 0.8868 0.7758; neighbours 1 Zr at 2.15 Å, 1 Na at 2.23 Å
F ×1 at 0.1071 0.1262 0.8014; neighbours 1 Zr at 2.03 Å, 3 Na at 2.33–2.64 Å
F ×1 at 0.0460 0.6333 0.7495; neighbours 1 Zr at 2.04 Å, 2 Na at 2.29–2.44 Å
Volume 158.2 Å³ per formula unit, formation energy -872 kcal/mol

### Ba2YCl7
Space group P2_1 (No. 4), 40 atoms in the conventional cell
Cell: a = 6.960 Å, b = 13.740 Å, c = 12.332 Å, β = 96.40 °
Ba ×2 at 0.2548 0.5351 0.2302; neighbours 9 Cl at 3.00–3.58 Å
Ba ×2 at 0.2542 0.1336 0.3730; neighbours 8 Cl at 3.04–3.27 Å
Ba ×2 at 0.2329 0.7831 0.8693; neighbours 9 Cl at 3.01–3.51 Å
Ba ×2 at 0.1823 0.3675 0.7837; neighbours 10 Cl at 3.05–4.04 Å
Y ×2 at 0.3492 0.8479 0.4491; neighbours 6 Cl at 2.58–2.65 Å
Y ×2 at 0.2862 0.0744 0.9683; neighbours 6 Cl at 2.56–2.64 Å
Cl ×2 at 0.4899 0.7036 0.1148; neighbours 1 Y at 2.64 Å, 3 Ba at 3.25–3.51 Å
Cl ×2 at 0.4442 0.4381 0.0202; neighbours 1 Y at 2.64 Å, 3 Ba at 3.28–3.40 Å
Cl ×2 at 0.4643 0.5019 0.4656; neighbours 1 Y at 2.64 Å, 2 Ba at 3.13–3.19 Å
Cl ×2 at 0.3962 0.1640 0.1461; neighbours 1 Y at 2.56 Å, 2 Ba at 3.08–3.10 Å
Cl ×2 at 0.3445 0.2496 0.5906; neighbours 1 Y at 2.62 Å, 2 Ba at 3.12–3.19 Å
Cl ×2 at 0.3479 0.7528 0.6296; neighbours 1 Y at 2.58 Å, 2 Ba at 3.17–3.22 Å
Cl ×2 at 0.3877 0.9330 0.2596; neighbours 1 Y at 2.65 Å, 3 Ba at 3.23–4.04 Å
Cl ×2 at 0.2324 0.0107 0.7654; neighbours 1 Y at 2.64 Å, 3 Ba at 3.38–3.58 Å
Cl ×2 at 0.1331 0.3323 0.2813; neighbours 3 Ba at 3.00–3.06 Å
Cl ×2 at 0.0927 0.5843 0.7946; neighbours 3 Ba at 3.01–3.07 Å
Cl ×2 at 0.1212 0.7162 0.3479; neighbours 1 Y at 2.63 Å, 2 Ba at 3.08–3.26 Å
Cl ×2 at 0.0017 0.6958 0.0716; neighbours 1 Y at 2.61 Å, 3 Ba at 3.30–3.34 Å
Cl ×2 at 0.0306 0.9499 0.4462; neighbours 1 Y at 2.62 Å, 2 Ba at 3.15–3.25 Å
Cl ×2 at 0.9665 0.4391 0.0018; neighbours 1 Y at 2.61 Å, 3 Ba at 3.09–3.53 Å
Volume 293.0 Å³ per formula unit, formation energy -653 kcal/mol

### Tl2Be3Zn2F12
Space group P2_13 (No. 198), 76 atoms in the conventional cell
Cell: a = 9.986 Å
Be ×12 at 0.0205 0.2100 0.3757; neighbours 4 F at 1.53–1.55 Å
Tl ×4 at 0.0450 0.0450 0.0450; neighbours 3 F at 2.85 Å
Tl ×4 at 0.8161 0.8161 0.8161; neighbours 6 F at 2.90–2.98 Å
Zn ×4 at 0.3342 0.3342 0.3342; neighbours 6 F at 2.00–2.02 Å
Zn ×4 at 0.6002 0.6002 0.6002; neighbours 6 F at 2.01–2.03 Å
F ×12 at 0.0094 0.0637 0.3271; neighbours 1 Be at 1.54 Å, 1 Zn at 2.01 Å, 1 Tl at 2.85 Å
F ×12 at 0.2681 0.4942 0.4396; neighbours 1 Be at 1.55 Å, 1 Zn at 2.02 Å
F ×12 at 0.0456 0.8019 0.2304; neighbours 1 Be at 1.55 Å, 1 Zn at 2.03 Å, 1 Tl at 2.98 Å
F ×12 at 0.1666 0.2481 0.4022; neighbours 1 Be at 1.53 Å, 1 Zn at 2.00 Å, 1 Tl at 2.90 Å
Volume 249.0 Å³ per formula unit, formation energy -1284 kcal/mol

### Ni2CuAl
Space group I4/mmm (No. 139), 8 atoms in the conventional cell
Cell: a = 3.751 Å, c = 6.494 Å
Al ×2 at 0.0000 0.0000 0.0000; neighbours 8 Ni at 2.48 Å, 4 Cu at 2.65 Å
Cu ×2 at 0.5000 0.5000 0.0000; neighbours 8 Ni at 2.48 Å, 4 Al at 2.65 Å
Ni ×4 at 0.5000 0.0000 0.7500; neighbours 4 Al at 2.48 Å, 4 Cu at 2.48 Å, 4 Ni at 2.65 Å
Volume 45.7 Å³ per formula unit, formation energy -36 kcal/mol


Mg2Y
Space group P6_3/mmc (No. 194), 12 atoms in the conventional cell
Cell: a = 6.035 Å, c = 9.793 Å
Y ×4 at 0.3333 0.6667 0.0641
Mg ×2 at 0.0000 0.0000 0.0000
Mg ×6 at 0.8290 0.6580 0.2500
Volume 77.2 Å³ per formula unit, formation energy -7 kcal/mol

SmPdCu4
Space group R3m (No. 160), 18 atoms in the conventional cell
Cell: a = 4.961 Å, c = 12.869 Å
Sm ×3 at 0.6667 0.3333 0.3324
Cu ×9 at 0.4992 0.5008 0.1293
Cu ×3 at 0.0000 0.0000 0.2361
Pd ×3 at 0.3333 0.6667 0.2937
Volume 91.4 Å³ per formula unit, formation energy -43 kcal/mol